Crystal structures (calculated, machine-learned potential, ±1.2 kcal/mol per atom)

MnCu4Sn
Space group F-43m (No. 216), 24 atoms in the conventional cell
Cell: a = 6.961 Å
Mn ×4 at 0.5000 0.5000 0.5000; neighbours 12 Cu at 2.88 Å, 4 Sn at 3.01 Å
Cu ×16 at 0.6255 0.6255 0.8745; neighbours 6 Cu at 2.45–2.47 Å, 3 Mn at 2.88 Å, 3 Sn at 2.89 Å
Sn ×4 at 0.2500 0.2500 0.2500; neighbours 12 Cu at 2.89 Å, 4 Mn at 3.01 Å
Volume 84.3 Å³ per formula unit, formation energy -6 kcal/mol
Same arrangement of atoms: LaNdAl4, LaLuAl4, UZrAl4, NdHoAl4

MnCu2SnTe4
Space group I-42m (No. 121), 16 atoms in the conventional cell
Cell: a = 6.158 Å, c = 12.212 Å
Mn ×2 at 0.5000 0.5000 0.0000; neighbours 4 Te at 2.74 Å
Cu ×4 at 0.5000 0.0000 0.2500; neighbours 4 Te at 2.57 Å
Sn ×2 at 0.5000 0.5000 0.5000; neighbours 4 Te at 2.76 Å
Te ×8 at 0.2515 0.2515 0.1374; neighbours 2 Cu at 2.57 Å, 1 Mn at 2.74 Å, 1 Sn at 2.76 Å
Volume 231.5 Å³ per formula unit, formation energy -57 kcal/mol
Same arrangement of atoms: Cu2MnSnS4, AgCd2InTe4, AgZn2GaSe4, Cu2HgSnTe4